Relaxed crystal structures (calculated, ±3 kJ/mol per atom)

### Ag20MgBi4O16
Space group P1 (No. 1), 41 atoms in the conventional cell
Cell: a = 5.892 Å, b = 8.800 Å, c = 13.320 Å, α = 84.88 °, β = 86.30 °, γ = 86.00 °
Mg ×1 at 0.7523 0.0497 0.0351; neighbours 3 O at 1.96–2.00 Å
Ag ×1 at 0.2161 0.7387 0.1224; neighbours 2 O at 2.12 Å
Ag ×1 at 0.7359 0.7549 0.6183; neighbours 2 O at 2.08 Å
Ag ×1 at 0.0021 0.5023 0.9982; neighbours 2 O at 2.16 Å
Ag ×1 at 0.5033 0.0035 0.5018; neighbours 2 O at 2.09 Å
Ag ×1 at 0.0145 0.1288 0.6383; neighbours 3 O at 2.23–2.53 Å
Ag ×1 at 0.4261 0.6033 0.8245; neighbours 3 O at 2.10–2.73 Å
Ag ×1 at 0.0080 0.8777 0.3613; neighbours 3 O at 2.24–2.44 Å
Ag ×1 at 0.5791 0.3873 0.1726; neighbours 3 O at 2.15–2.69 Å
Ag ×1 at 0.5862 0.0159 0.2684; neighbours 2 O at 2.08–2.10 Å
Ag ×1 at 0.9958 0.5158 0.2592; neighbours 2 O at 2.15–2.17 Å
Ag ×1 at 0.4341 0.9862 0.7416; neighbours 2 O at 2.10–2.14 Å
Ag ×1 at 0.0176 0.4921 0.7374; neighbours 2 O at 2.17–2.19 Å
Ag ×1 at 0.3902 0.9576 0.9731; neighbours 1 O at 2.28 Å
Ag ×1 at 0.0069 0.5045 0.4979; neighbours 2 O at 2.18 Å
Ag ×1 at 0.2619 0.2514 0.8783; neighbours 2 O at 2.10–2.11 Å
Ag ×1 at 0.2268 0.7611 0.6183; neighbours 2 O at 2.06 Å
Ag ×1 at 0.7098 0.7311 0.1178; neighbours 2 O at 2.08–2.10 Å
Ag ×1 at 0.7960 0.2460 0.3796; neighbours 2 O at 2.06 Å
Ag ×1 at 0.7519 0.2883 0.8752; neighbours 2 O at 2.07 Å
Ag ×1 at 0.2857 0.2535 0.3791; neighbours 2 O at 2.07 Å
Bi ×1 at 0.5301 0.3629 0.6137; neighbours 5 O at 2.13–2.47 Å
Bi ×1 at 0.9221 0.8501 0.8547; neighbours 4 O at 2.07–2.47 Å
Bi ×1 at 0.4853 0.6406 0.3848; neighbours 5 O at 2.14–2.43 Å
Bi ×1 at 0.1154 0.1587 0.1441; neighbours 4 O at 2.06–2.41 Å
O ×1 at 0.1360 0.3921 0.1354; neighbours 1 Bi at 2.06 Å, 3 Ag at 2.15–2.69 Å
O ×1 at 0.4162 0.8841 0.3824; neighbours 3 Ag at 2.08–2.44 Å, 1 Bi at 2.15 Å
O ×1 at 0.8743 0.6183 0.8617; neighbours 1 Bi at 2.07 Å, 3 Ag at 2.16–2.73 Å
O ×1 at 0.5906 0.1202 0.6218; neighbours 3 Ag at 2.09–2.53 Å, 1 Bi at 2.13 Å
O ×1 at 0.9565 0.8842 0.6867; neighbours 3 Ag at 2.07–2.23 Å, 1 Bi at 2.23 Å
O ×1 at 0.4955 0.3775 0.7832; neighbours 3 Ag at 2.07–2.11 Å, 1 Bi at 2.27 Å
O ×1 at 0.9848 0.1842 0.9750; neighbours 1 Mg at 1.96 Å, 2 Ag at 2.08–2.10 Å, 1 Bi at 2.41 Å
O ×1 at 0.4979 0.6368 0.5531; neighbours 2 Ag at 2.06–2.08 Å, 2 Bi at 2.25–2.47 Å
O ×1 at 0.9593 0.8598 0.0377; neighbours 1 Mg at 2.00 Å, 2 Ag at 2.10–2.12 Å, 1 Bi at 2.47 Å
O ×1 at 0.5239 0.3710 0.4427; neighbours 2 Ag at 2.06 Å, 2 Bi at 2.27–2.43 Å
O ×1 at 0.7447 0.1618 0.1559; neighbours 1 Mg at 1.96 Å, 2 Ag at 2.10–2.17 Å, 1 Bi at 2.18 Å
O ×1 at 0.8472 0.6524 0.3780; neighbours 1 Bi at 2.14 Å, 3 Ag at 2.17–2.24 Å
O ×1 at 0.2786 0.8228 0.8482; neighbours 1 Bi at 2.09 Å, 3 Ag at 2.10–2.28 Å
O ×1 at 0.1666 0.3557 0.6165; neighbours 1 Bi at 2.14 Å, 3 Ag at 2.18–2.23 Å
O ×1 at 0.0669 0.1243 0.3109; neighbours 3 Ag at 2.07–2.26 Å, 1 Bi at 2.22 Å
O ×1 at 0.4684 0.6146 0.2096; neighbours 3 Ag at 2.08–2.15 Å, 1 Bi at 2.37 Å
Volume 685.0 Å³ per formula unit, formation energy -1653 kJ/mol

### Ag20MgBi4O16
Space group P1 (No. 1), 41 atoms in the conventional cell
Cell: a = 5.741 Å, b = 9.104 Å, c = 13.342 Å, α = 86.59 °, β = 87.00 °, γ = 88.99 °
Mg ×1 at 0.5003 0.9138 0.8814; neighbours 2 O at 1.90–1.94 Å
Ag ×1 at 0.7565 0.2842 0.1413; neighbours 2 O at 2.07–2.09 Å
Ag ×1 at 0.1809 0.2637 0.6357; neighbours 2 O at 2.09–2.14 Å
Ag ×1 at 0.9181 0.5217 0.0059; neighbours 2 O at 2.09 Å
Ag ×1 at 0.5047 0.0013 0.4955; neighbours 2 O at 2.06 Å
Ag ×1 at 0.1596 0.9644 0.6761; neighbours 2 O at 2.04–2.08 Å
Ag ×1 at 0.4775 0.2957 0.8295; neighbours 3 O at 2.09–2.54 Å
Ag ×1 at 0.0008 0.1358 0.3348; neighbours 3 O at 2.24–2.44 Å
Ag ×1 at 0.5057 0.6470 0.1666; neighbours 3 O at 2.18–2.58 Å
Ag ×1 at 0.4583 0.0176 0.2696; neighbours 2 O at 2.09–2.14 Å
Ag ×1 at 0.0216 0.5125 0.2562; neighbours 2 O at 2.11–2.17 Å
Ag ×1 at 0.7282 0.8208 0.7064; neighbours 2 O at 2.20–2.50 Å, 1 Ag at 2.65 Å
Ag ×1 at 0.9562 0.5223 0.7390; neighbours 3 O at 2.27–2.35 Å
Ag ×1 at 0.5269 0.0550 0.0628; neighbours 2 O at 2.19–2.21 Å
Ag ×1 at 0.9491 0.4835 0.4883; neighbours 2 O at 2.12–2.17 Å
Ag ×1 at 0.9591 0.7779 0.8729; neighbours 1 O at 2.14 Å, 1 Ag at 2.65 Å
Ag ×1 at 0.6909 0.2322 0.6292; neighbours 2 O at 2.09 Å
Ag ×1 at 0.2490 0.2930 0.1284; neighbours 2 O at 2.07 Å
Ag ×1 at 0.1892 0.7733 0.3623; neighbours 2 O at 2.07–2.11 Å
Ag ×1 at 0.5601 0.6203 0.8522; neighbours 2 O at 2.20–2.76 Å
Ag ×1 at 0.7037 0.7656 0.3600; neighbours 2 O at 2.09–2.11 Å
Bi ×1 at 0.4059 0.5985 0.5972; neighbours 5 O at 2.08–2.34 Å
Bi ×1 at 0.9924 0.1727 0.8940; neighbours 4 O at 2.07–2.37 Å
Bi ×1 at 0.4976 0.3808 0.3765; neighbours 5 O at 2.13–2.44 Å
Bi ×1 at 0.0219 0.8815 0.1130; neighbours 5 O at 2.10–2.60 Å
O ×1 at 0.9511 0.6504 0.1285; neighbours 3 Ag at 2.09–2.58 Å, 1 Bi at 2.15 Å
O ×1 at 0.5828 0.1500 0.3768; neighbours 3 Ag at 2.06–2.44 Å, 1 Bi at 2.15 Å
O ×1 at 0.8592 0.3853 0.8899; neighbours 1 Bi at 2.07 Å, 4 Ag at 2.09–2.76 Å
O ×1 at 0.4275 0.8477 0.6112; neighbours 3 Ag at 2.04–2.20 Å, 1 Bi at 2.29 Å
O ×1 at 0.9332 0.1306 0.7233; neighbours 3 Ag at 2.08–2.14 Å, 1 Bi at 2.37 Å
O ×1 at 0.3464 0.4895 0.7595; neighbours 3 Ag at 2.09–2.28 Å, 1 Bi at 2.34 Å
O ×1 at 0.2123 0.8818 0.9560; neighbours 1 Mg at 1.90 Å, 1 Ag at 2.14 Å, 1 Bi at 2.31 Å
O ×1 at 0.4539 0.3606 0.5462; neighbours 2 Ag at 2.09 Å, 2 Bi at 2.26–2.32 Å
O ×1 at 0.0105 0.1622 0.0639; neighbours 2 Ag at 2.08 Å, 2 Bi at 2.27–2.60 Å
O ×1 at 0.4364 0.6331 0.4261; neighbours 2 Ag at 2.07–2.09 Å, 2 Bi at 2.28–2.44 Å
O ×1 at 0.3681 0.8719 0.1578; neighbours 1 Bi at 2.10 Å, 3 Ag at 2.14–2.21 Å
O ×1 at 0.1301 0.3561 0.3747; neighbours 1 Bi at 2.13 Å, 3 Ag at 2.17–2.25 Å
O ×1 at 0.6384 0.1013 0.9048; neighbours 1 Mg at 1.94 Å, 1 Bi at 2.14 Å, 2 Ag at 2.19 Å
O ×1 at 0.7683 0.6038 0.6002; neighbours 1 Bi at 2.08 Å, 3 Ag at 2.12–2.50 Å
O ×1 at 0.9492 0.9093 0.2844; neighbours 3 Ag at 2.11–2.24 Å, 1 Bi at 2.33 Å
O ×1 at 0.4872 0.4102 0.2021; neighbours 3 Ag at 2.07–2.18 Å, 1 Bi at 2.33 Å
Volume 695.0 Å³ per formula unit, formation energy -1593 kJ/mol

### Ag20MgBi4O16
Space group P1 (No. 1), 41 atoms in the conventional cell
Cell: a = 5.873 Å, b = 9.303 Å, c = 12.460 Å, α = 83.12 °, β = 87.53 °, γ = 87.53 °
Mg ×1 at 0.8629 0.9940 0.8278; neighbours 3 O at 1.91–1.95 Å
Ag ×1 at 0.7848 0.2985 0.1430; neighbours 2 O at 2.12 Å
Ag ×1 at 0.2190 0.1802 0.6225; neighbours 2 O at 2.07 Å
Ag ×1 at 0.9783 0.5568 0.0412; neighbours 2 O at 2.10 Å
Ag ×1 at 0.4922 0.9806 0.4779; neighbours 2 O at 2.08 Å
Ag ×1 at 0.9449 0.8283 0.6090; neighbours 3 O at 2.18–2.51 Å
Ag ×1 at 0.6327 0.3642 0.8491; neighbours 2 O at 2.10 Å
Ag ×1 at 0.0242 0.1306 0.3525; neighbours 3 O at 2.23–2.51 Å
Ag ×1 at 0.4602 0.6647 0.1552; neighbours 3 O at 2.16–2.54 Å
Ag ×1 at 0.4588 0.0167 0.2360; neighbours 2 O at 2.15–2.19 Å
Ag ×1 at 0.0363 0.5209 0.2741; neighbours 2 O at 2.11–2.17 Å
Ag ×1 at 0.4559 0.9317 0.7352; neighbours 1 O at 2.22 Å, 1 Ag at 2.66 Å
Ag ×1 at 0.9867 0.5288 0.7400; neighbours 2 O at 2.17 Å
Ag ×1 at 0.4441 0.9384 0.9484; neighbours 1 O at 2.23 Å, 1 Ag at 2.66 Å
Ag ×1 at 0.9957 0.4532 0.5055; neighbours 2 O at 2.15–2.18 Å
Ag ×1 at 0.7169 0.7126 0.8726; neighbours 2 O at 2.18–2.25 Å
Ag ×1 at 0.7238 0.1791 0.6249; neighbours 2 O at 2.07–2.09 Å
Ag ×1 at 0.2920 0.3122 0.1501; neighbours 2 O at 2.06 Å
Ag ×1 at 0.2276 0.7657 0.3682; neighbours 2 O at 2.09 Å
Ag ×1 at 0.2363 0.7049 0.8677; neighbours 3 O at 2.16–2.66 Å
Ag ×1 at 0.7335 0.7579 0.3666; neighbours 2 O at 2.14–2.16 Å
Bi ×1 at 0.4543 0.5947 0.6105; neighbours 5 O at 2.12–2.61 Å
Bi ×1 at 0.1643 0.2313 0.9193; neighbours 3 O at 2.05–2.10 Å
Bi ×1 at 0.5362 0.3627 0.3873; neighbours 5 O at 2.14–2.43 Å
Bi ×1 at 0.9626 0.9067 0.1218; neighbours 5 O at 2.12–2.65 Å
O ×1 at 0.8884 0.6862 0.1648; neighbours 3 Ag at 2.10–2.54 Å, 1 Bi at 2.12 Å
O ×1 at 0.5960 0.1375 0.3530; neighbours 3 Ag at 2.09–2.51 Å, 1 Bi at 2.20 Å
O ×1 at 0.0559 0.4458 0.9061; neighbours 1 Bi at 2.06 Å, 3 Ag at 2.10–2.66 Å
O ×1 at 0.3733 0.8203 0.5948; neighbours 3 Ag at 2.08–2.51 Å, 1 Bi at 2.12 Å
O ×1 at 0.9804 0.0294 0.6796; neighbours 1 Mg at 1.94 Å, 3 Ag at 2.07–2.18 Å
O ×1 at 0.5032 0.5723 0.7947; neighbours 3 Ag at 2.10–2.19 Å, 1 Bi at 2.31 Å
O ×1 at 0.9809 0.8442 0.9370; neighbours 1 Mg at 1.95 Å, 2 Ag at 2.16–2.25 Å, 1 Bi at 2.44 Å
O ×1 at 0.4682 0.3256 0.5700; neighbours 2 Ag at 2.07 Å, 2 Bi at 2.28–2.61 Å
O ×1 at 0.0711 0.1818 0.0839; neighbours 2 Ag at 2.07–2.12 Å, 2 Bi at 2.10–2.65 Å
O ×1 at 0.4738 0.6113 0.4269; neighbours 2 Ag at 2.09–2.14 Å, 2 Bi at 2.27–2.43 Å
O ×1 at 0.3235 0.8859 0.1204; neighbours 1 Bi at 2.12 Å, 3 Ag at 2.18–2.23 Å
O ×1 at 0.1759 0.3407 0.3813; neighbours 1 Bi at 2.14 Å, 3 Ag at 2.17–2.26 Å
O ×1 at 0.8430 0.1767 0.8842; neighbours 1 Mg at 1.91 Å, 1 Bi at 2.05 Å, 1 Ag at 2.11 Å
O ×1 at 0.8163 0.6114 0.5933; neighbours 1 Bi at 2.14 Å, 3 Ag at 2.15–2.22 Å
O ×1 at 0.9798 0.9136 0.2996; neighbours 3 Ag at 2.10–2.23 Å, 1 Bi at 2.23 Å
O ×1 at 0.5316 0.4373 0.2065; neighbours 3 Ag at 2.06–2.16 Å, 1 Bi at 2.28 Å
Volume 674.8 Å³ per formula unit, formation energy -1700 kJ/mol

### Ag20MgBi4O16
Space group P1 (No. 1), 41 atoms in the conventional cell
Cell: a = 5.791 Å, b = 9.150 Å, c = 12.592 Å, α = 86.73 °, β = 88.81 °, γ = 87.92 °
Mg ×1 at 0.2717 0.2653 0.5508; neighbours 3 O at 1.88–1.95 Å
Ag ×1 at 0.2396 0.2964 0.8771; neighbours 2 O at 2.07–2.08 Å
Ag ×1 at 0.7265 0.2155 0.3795; neighbours 3 O at 2.15–2.57 Å
Ag ×1 at 0.9965 0.5135 0.0135; neighbours 2 O at 2.08 Å
Ag ×1 at 0.4902 0.9611 0.4822; neighbours 2 O at 2.07 Å
Ag ×1 at 0.0294 0.8544 0.3449; neighbours 3 O at 2.16–2.54 Å
Ag ×1 at 0.4662 0.3639 0.1440; neighbours 3 O at 2.24–2.48 Å
Ag ×1 at 0.9117 0.0774 0.6121; neighbours 3 O at 2.12–2.74 Å
Ag ×1 at 0.5221 0.6656 0.8690; neighbours 3 O at 2.19–2.48 Å
Ag ×1 at 0.5089 0.9973 0.7522; neighbours 2 O at 2.06–2.14 Å
Ag ×1 at 0.9951 0.5380 0.7600; neighbours 1 O at 2.18 Å
Ag ×1 at 0.4628 0.9823 0.2380; neighbours 2 O at 2.12–2.20 Å
Ag ×1 at 0.0217 0.4956 0.2575; neighbours 2 O at 2.13–2.18 Å
Ag ×1 at 0.4823 0.0222 0.0015; neighbours 2 O at 2.14 Å
Ag ×1 at 0.0374 0.5517 0.5329; neighbours 2 O at 2.21–2.43 Å
Ag ×1 at 0.2484 0.7368 0.1299; neighbours 2 O at 2.08 Å
Ag ×1 at 0.2339 0.2218 0.3393; neighbours 2 O at 2.10 Å
Ag ×1 at 0.7286 0.3024 0.8883; neighbours 2 O at 2.05–2.09 Å
Ag ×1 at 0.7396 0.7595 0.6318; neighbours 2 O at 2.09–2.15 Å
Ag ×1 at 0.7417 0.7385 0.1288; neighbours 2 O at 2.10–2.12 Å
Ag ×1 at 0.2569 0.7637 0.6391; neighbours 2 O at 2.11–2.14 Å
Bi ×1 at 0.5291 0.5986 0.3725; neighbours 5 O at 2.11–2.44 Å
Bi ×1 at 0.9436 0.1321 0.1211; neighbours 5 O at 2.14–2.46 Å
Bi ×1 at 0.6569 0.4098 0.6487; neighbours 3 O at 2.29–2.36 Å
Bi ×1 at 0.0222 0.8948 0.8865; neighbours 5 O at 2.14–2.53 Å
O ×1 at 0.0963 0.6638 0.8927; neighbours 3 Ag at 2.08–2.48 Å, 1 Bi at 2.14 Å
O ×1 at 0.3848 0.0832 0.6088; neighbours 1 Mg at 1.88 Å, 3 Ag at 2.06–2.74 Å
O ×1 at 0.8941 0.3671 0.1371; neighbours 3 Ag at 2.09–2.48 Å, 1 Bi at 2.18 Å
O ×1 at 0.5940 0.8324 0.3580; neighbours 3 Ag at 2.08–2.54 Å, 1 Bi at 2.18 Å
O ×1 at 0.9752 0.0827 0.2961; neighbours 3 Ag at 2.10–2.16 Å, 1 Bi at 2.23 Å
O ×1 at 0.4985 0.5914 0.1968; neighbours 3 Ag at 2.09–2.24 Å, 1 Bi at 2.23 Å
O ×1 at 0.9944 0.8794 0.0657; neighbours 2 Ag at 2.08–2.10 Å, 2 Bi at 2.26–2.46 Å
O ×1 at 0.4374 0.3533 0.4287; neighbours 1 Mg at 1.95 Å, 2 Ag at 2.10–2.16 Å, 1 Bi at 2.39 Å
O ×1 at 0.9892 0.1583 0.9387; neighbours 2 Ag at 2.05 Å, 2 Bi at 2.31–2.53 Å
O ×1 at 0.4999 0.6176 0.5649; neighbours 2 Ag at 2.14 Å, 2 Bi at 2.29–2.44 Å
O ×1 at 0.6542 0.8849 0.8907; neighbours 1 Bi at 2.14 Å, 3 Ag at 2.14–2.21 Å
O ×1 at 0.9391 0.2948 0.5424; neighbours 1 Mg at 1.94 Å, 3 Ag at 2.14–2.57 Å, 1 Bi at 2.35 Å
O ×1 at 0.3121 0.1458 0.1220; neighbours 1 Bi at 2.14 Å, 3 Ag at 2.15–2.25 Å
O ×1 at 0.1658 0.6314 0.3745; neighbours 1 Bi at 2.11 Å, 3 Ag at 2.18–2.21 Å
O ×1 at 0.9776 0.8826 0.7068; neighbours 3 Ag at 2.09–2.12 Å, 1 Bi at 2.29 Å
O ×1 at 0.4804 0.4445 0.8165; neighbours 3 Ag at 2.08–2.19 Å, 1 Bi at 2.36 Å
Volume 665.6 Å³ per formula unit, formation energy -1669 kJ/mol

### Ag20MgBi4O16
Space group P1 (No. 1), 41 atoms in the conventional cell
Cell: a = 5.811 Å, b = 8.985 Å, c = 12.884 Å, α = 87.42 °, β = 88.81 °, γ = 87.56 °
Mg ×1 at 0.7779 0.7145 0.0539; neighbours 3 O at 1.96–2.00 Å
Ag ×1 at 0.7202 0.7319 0.8359; neighbours 2 O at 2.15 Å
Ag ×1 at 0.2598 0.7836 0.3757; neighbours 2 O at 2.06–2.10 Å
Ag ×1 at 0.3195 0.3815 0.9081; neighbours 3 O at 2.26–2.58 Å, 1 Ag at 2.66 Å
Ag ×1 at 0.4925 0.0005 0.5049; neighbours 2 O at 2.08 Å
Ag ×1 at 0.9811 0.1586 0.3568; neighbours 3 O at 2.15–2.47 Å
Ag ×1 at 0.3702 0.5737 0.0692; neighbours 2 O at 2.24–2.46 Å, 1 Ag at 2.72 Å
Ag ×1 at 0.0087 0.8567 0.6512; neighbours 3 O at 2.18–2.53 Å
Ag ×1 at 0.7363 0.4616 0.9580; neighbours 1 O at 2.15 Å, 2 Ag at 2.66–2.72 Å
Ag ×1 at 0.4444 0.9779 0.7512; neighbours 2 O at 2.11–2.13 Å
Ag ×1 at 0.0169 0.4945 0.7249; neighbours 2 O at 2.12–2.18 Å
Ag ×1 at 0.5431 0.0226 0.2554; neighbours 2 O at 2.11–2.17 Å
Ag ×1 at 0.9384 0.5136 0.2606; neighbours 2 O at 2.10–2.16 Å
Ag ×1 at 0.5108 0.0265 0.0106; neighbours 2 O at 2.13–2.18 Å
Ag ×1 at 0.9803 0.5070 0.4946; neighbours 2 O at 2.17 Å
Ag ×1 at 0.7377 0.2753 0.1403; neighbours 2 O at 2.09 Å
Ag ×1 at 0.7666 0.7780 0.3720; neighbours 2 O at 2.07–2.13 Å
Ag ×1 at 0.2139 0.7122 0.8683; neighbours 2 O at 2.10 Å
Ag ×1 at 0.2122 0.2225 0.6324; neighbours 2 O at 2.07–2.11 Å
Ag ×1 at 0.2401 0.2747 0.1384; neighbours 2 O at 2.09 Å
Ag ×1 at 0.7195 0.2214 0.6355; neighbours 2 O at 2.07–2.10 Å
Bi ×1 at 0.4438 0.3841 0.3860; neighbours 5 O at 2.13–2.43 Å
Bi ×1 at 0.0737 0.9143 0.1429; neighbours 5 O at 2.13–2.85 Å
Bi ×1 at 0.5185 0.6133 0.6144; neighbours 5 O at 2.14–2.43 Å
Bi ×1 at 0.9548 0.1074 0.8790; neighbours 5 O at 2.09–2.58 Å
O ×1 at 0.9612 0.3427 0.8528; neighbours 3 Ag at 2.12–2.26 Å, 1 Bi at 2.13 Å
O ×1 at 0.5779 0.8525 0.6277; neighbours 3 Ag at 2.08–2.53 Å, 1 Bi at 2.21 Å
O ×1 at 0.0432 0.6653 0.1419; neighbours 1 Mg at 1.96 Å, 2 Ag at 2.10–2.24 Å, 1 Bi at 2.25 Å
O ×1 at 0.4026 0.1436 0.3797; neighbours 3 Ag at 2.08–2.47 Å, 1 Bi at 2.19 Å
O ×1 at 0.0085 0.9281 0.3058; neighbours 3 Ag at 2.10–2.20 Å, 1 Bi at 2.13 Å
O ×1 at 0.4752 0.3994 0.2149; neighbours 3 Ag at 2.09–2.46 Å, 1 Bi at 2.21 Å
O ×1 at 0.9997 0.1465 0.0690; neighbours 2 Ag at 2.09 Å, 2 Bi at 2.28–2.51 Å
O ×1 at 0.5165 0.6378 0.4299; neighbours 2 Ag at 2.06 Å, 2 Bi at 2.38–2.43 Å
O ×1 at 0.9431 0.8311 0.9422; neighbours 1 Mg at 2.00 Å, 2 Ag at 2.10–2.15 Å, 2 Bi at 2.58–2.85 Å
O ×1 at 0.4625 0.3586 0.5688; neighbours 2 Ag at 2.07 Å, 2 Bi at 2.36–2.43 Å
O ×1 at 0.3156 0.1023 0.8787; neighbours 1 Bi at 2.09 Å, 3 Ag at 2.13–2.55 Å
O ×1 at 0.1529 0.6426 0.6017; neighbours 1 Bi at 2.14 Å, 3 Ag at 2.17 Å
O ×1 at 0.7045 0.8993 0.1306; neighbours 1 Mg at 2.00 Å, 1 Bi at 2.16 Å, 2 Ag at 2.17 Å
O ×1 at 0.8108 0.3705 0.3867; neighbours 1 Bi at 2.13 Å, 3 Ag at 2.15–2.17 Å
O ×1 at 0.9728 0.0822 0.7087; neighbours 3 Ag at 2.10–2.19 Å, 1 Bi at 2.22 Å
O ×1 at 0.4639 0.5897 0.7822; neighbours 3 Ag at 2.11–2.58 Å, 1 Bi at 2.18 Å
Volume 671.2 Å³ per formula unit, formation energy -1716 kJ/mol

### Ag20MgBi4O16
Space group P1 (No. 1), 41 atoms in the conventional cell
Cell: a = 5.870 Å, b = 8.892 Å, c = 13.222 Å, α = 84.15 °, β = 83.66 °, γ = 85.97 °
Mg ×1 at 0.8938 0.7270 0.8117; neighbours 3 O at 1.96–2.03 Å
Ag ×1 at 0.1475 0.3078 0.8717; neighbours 2 O at 2.04–2.10 Å
Ag ×1 at 0.7580 0.2242 0.3803; neighbours 2 O at 2.06 Å
Ag ×1 at 0.0764 0.5377 0.0132; neighbours 2 O at 2.09 Å
Ag ×1 at 0.4928 0.9803 0.4946; neighbours 2 O at 2.11 Å
Ag ×1 at 0.0061 0.8588 0.3641; neighbours 3 O at 2.18–2.50 Å
Ag ×1 at 0.4717 0.3745 0.1450; neighbours 2 O at 2.17–2.22 Å
Ag ×1 at 0.9763 0.0972 0.6311; neighbours 3 O at 2.17–2.52 Å
Ag ×1 at 0.4766 0.6233 0.8040; neighbours 2 O at 2.24–2.39 Å
Ag ×1 at 0.5678 0.9910 0.7553; neighbours 3 O at 2.16–2.72 Å
Ag ×1 at 0.8671 0.4701 0.7233; neighbours 1 O at 2.31 Å
Ag ×1 at 0.4721 0.0005 0.2407; neighbours 3 O at 2.09–2.76 Å
Ag ×1 at 0.0468 0.5072 0.2650; neighbours 2 O at 2.12–2.18 Å
Ag ×1 at 0.5394 0.0058 0.0133; neighbours 3 O at 2.18–2.75 Å
Ag ×1 at 0.9852 0.4769 0.4954; neighbours 2 O at 2.15 Å
Ag ×1 at 0.2814 0.7479 0.1324; neighbours 2 O at 2.05–2.07 Å
Ag ×1 at 0.2524 0.2286 0.3735; neighbours 2 O at 2.06–2.07 Å
Ag ×1 at 0.6582 0.2748 0.8831; neighbours 2 O at 2.09–2.10 Å
Ag ×1 at 0.7436 0.7420 0.6078; neighbours 2 O at 2.15–2.20 Å
Ag ×1 at 0.7728 0.7430 0.1284; neighbours 2 O at 2.10–2.13 Å
Ag ×1 at 0.2430 0.7365 0.6116; neighbours 2 O at 2.05 Å
Bi ×1 at 0.5325 0.6146 0.3740; neighbours 5 O at 2.14–2.43 Å
Bi ×1 at 0.9772 0.1570 0.1437; neighbours 5 O at 2.10–2.58 Å
Bi ×1 at 0.4359 0.3386 0.6096; neighbours 5 O at 2.12–2.58 Å
Bi ×1 at 0.0931 0.9517 0.9139; neighbours 4 O at 2.10–2.34 Å
O ×1 at 0.1544 0.7053 0.8935; neighbours 1 Mg at 1.96 Å, 2 Ag at 2.10–2.24 Å, 1 Bi at 2.23 Å
O ×1 at 0.4060 0.0975 0.6255; neighbours 3 Ag at 2.11–2.52 Å, 1 Bi at 2.15 Å
O ×1 at 0.9653 0.3936 0.1411; neighbours 2 Ag at 2.09–2.12 Å, 1 Bi at 2.10 Å
O ×1 at 0.5802 0.8595 0.3652; neighbours 3 Ag at 2.09–2.50 Å, 1 Bi at 2.20 Å
O ×1 at 0.0323 0.0997 0.3113; neighbours 4 Ag at 2.07–2.76 Å, 1 Bi at 2.28 Å
O ×1 at 0.5203 0.5952 0.1927; neighbours 3 Ag at 2.05–2.17 Å, 1 Bi at 2.43 Å
O ×1 at 0.0309 0.8959 0.0724; neighbours 2 Ag at 2.07–2.13 Å, 2 Bi at 2.10–2.58 Å
O ×1 at 0.4754 0.3547 0.4337; neighbours 2 Ag at 2.06 Å, 2 Bi at 2.30–2.40 Å
O ×1 at 0.9177 0.1763 0.9708; neighbours 3 Ag at 2.10–2.75 Å, 2 Bi at 2.34 Å
O ×1 at 0.5140 0.6136 0.5392; neighbours 2 Ag at 2.07–2.15 Å, 2 Bi at 2.18–2.58 Å
O ×1 at 0.7562 0.9021 0.8908; neighbours 1 Mg at 2.03 Å, 1 Bi at 2.12 Å, 2 Ag at 2.19–2.26 Å
O ×1 at 0.7994 0.3165 0.6000; neighbours 1 Bi at 2.12 Å, 3 Ag at 2.15–2.31 Å
O ×1 at 0.3443 0.1542 0.1174; neighbours 1 Bi at 2.14 Å, 3 Ag at 2.18–2.22 Å
O ×1 at 0.1664 0.6298 0.3816; neighbours 1 Bi at 2.14 Å, 3 Ag at 2.16–2.18 Å
O ×1 at 0.9796 0.8591 0.6868; neighbours 1 Mg at 1.97 Å, 4 Ag at 2.05–2.72 Å
O ×1 at 0.4334 0.3658 0.7779; neighbours 3 Ag at 2.04–2.39 Å, 1 Bi at 2.26 Å
Volume 681.1 Å³ per formula unit, formation energy -1668 kJ/mol